## Crystal structures (computed, from a machine-learned potential, ±5 kJ/mol per atom)

NaHg2Tl
Space group Pm (No. 6), 4 atoms in the conventional cell
Cell: a = 3.325 Å, b = 4.754 Å, c = 6.332 Å, β = 105.06 °
Na ×1 at 0.2075 0.5000 0.7849; neighbours 7 Hg at 3.13–3.36 Å, 2 Na at 3.32 Å, 4 Tl at 3.45 Å
Tl ×1 at 0.5515 0.0000 0.4777; neighbours 5 Hg at 3.06–3.20 Å, 2 Tl at 3.32 Å, 4 Na at 3.45 Å
Hg ×1 at 0.8043 0.0000 0.9778; neighbours 2 Hg at 2.94 Å, 1 Tl at 3.06 Å, 4 Na at 3.13 Å
Hg ×1 at 0.9366 0.5000 0.2597; neighbours 2 Hg at 2.94 Å, 4 Tl at 3.18–3.20 Å, 3 Na at 3.21–3.36 Å
Volume 96.6 Å³ per formula unit, formation energy -57 kJ/mol

NaHg2Tl
Space group Fm-3m (No. 225), 16 atoms in the conventional cell
Cell: a = 7.272 Å
Na ×4 at 0.0000 0.0000 0.0000; neighbours 8 Hg at 3.15 Å, 6 Tl at 3.64 Å
Tl ×4 at 0.5000 0.0000 0.0000; neighbours 8 Hg at 3.15 Å, 6 Na at 3.64 Å
Hg ×8 at 0.2500 0.2500 0.7500; neighbours 4 Tl at 3.15 Å, 4 Na at 3.15 Å
Volume 96.1 Å³ per formula unit, formation energy -61 kJ/mol

NaHgTl2
Space group Cm (No. 8), 8 atoms in the conventional cell
Cell: a = 10.342 Å, b = 3.364 Å, c = 5.875 Å, β = 98.98 °
Na ×2 at 0.2530 0.5000 0.2583; neighbours 3 Hg at 3.16–3.18 Å, 7 Tl at 3.16–3.46 Å, 2 Na at 3.36 Å
Tl ×2 at 0.5021 0.5000 0.0066; neighbours 3 Na at 3.16–3.25 Å, 5 Tl at 3.19–3.36 Å, 4 Hg at 3.33–3.44 Å
Tl ×2 at 0.2492 0.0000 0.7417; neighbours 3 Hg at 3.13–3.26 Å, 5 Tl at 3.19–3.36 Å, 4 Na at 3.31–3.46 Å
Hg ×2 at 0.4963 0.0000 0.4933; neighbours 7 Tl at 3.13–3.44 Å, 3 Na at 3.16–3.18 Å
Volume 100.9 Å³ per formula unit, formation energy -37 kJ/mol

Hg2Nb2O7
Space group Fd-3m (No. 227), 88 atoms in the conventional cell, origin choice 2
Cell: a = 10.409 Å
Nb ×16 at 0.7500 0.2500 0.0000; neighbours 6 O at 1.96 Å
Hg ×16 at 0.7500 0.7500 0.0000; neighbours 8 O at 2.25–2.66 Å
O ×8 at 0.6250 0.6250 0.1250; neighbours 4 Hg at 2.25 Å
O ×48 at 0.1250 0.9339 0.6250; neighbours 2 Nb at 1.96 Å, 2 Hg at 2.66 Å
Volume 141.0 Å³ per formula unit, formation energy -2125 kJ/mol

Nd3Hg
Space group I4/mmm (No. 139), 8 atoms in the conventional cell
Cell: a = 4.748 Å, c = 9.938 Å
Nd ×4 at 0.0000 0.5000 0.2500; neighbours 14 Nd at 3.36–4.97 Å, 4 Hg at 3.44 Å
Nd ×2 at 0.5000 0.5000 0.0000; neighbours 4 Hg at 3.36 Å, 12 Nd at 3.44–4.75 Å
Hg ×2 at 0.0000 0.0000 0.0000; neighbours 12 Nd at 3.36–3.44 Å
Volume 112.0 Å³ per formula unit, formation energy -100 kJ/mol

NdHg2
Space group P6/mmm (No. 191), 3 atoms in the conventional cell
Cell: a = 4.899 Å, c = 3.467 Å
Nd ×1 at 0.0000 0.0000 0.0000; neighbours 12 Hg at 3.32 Å, 8 Nd at 3.47–4.90 Å
Hg ×2 at 0.6667 0.3333 0.5000; neighbours 3 Hg at 2.83 Å, 6 Nd at 3.32 Å
Volume 72.1 Å³ per formula unit, formation energy -188 kJ/mol

## Crystal structures (±1.2 kcal/mol per atom)

### Nd11Hg45
Space group F-43m (No. 216), 448 atoms in the conventional cell
Cell: a = 21.648 Å
Nd ×4 at 0.2500 0.2500 0.2500
Nd ×48 at 0.7349 0.4243 0.9243
Nd ×4 at 0.5000 0.5000 0.0000
Nd ×16 at 0.3436 0.6564 0.1564
Nd ×16 at 0.5887 0.4113 0.4113
Hg ×16 at 0.6660 0.3340 0.8340
Hg ×16 at 0.3386 0.6614 0.6614
Hg ×24 at 0.2500 0.4036 0.2500
Hg ×48 at 0.3593 0.5460 0.0460
Hg ×16 at 0.5862 0.4138 0.9138
Hg ×48 at 0.4904 0.6870 0.1870
Hg ×4 at 0.7500 0.2500 0.2500
Hg ×48 at 0.6082 0.2954 0.2954
Hg ×48 at 0.7376 0.4235 0.4235
Hg ×4 at 0.5000 0.5000 0.5000
Hg ×16 at 0.4228 0.5772 0.5772
Hg ×24 at 0.5000 0.6617 0.5000
Hg ×48 at 0.9840 0.6648 0.1648
Volume 1268.2 Å³ per formula unit, formation energy -589 kcal/mol
Same arrangement of atoms: Nd11Cd45, Y11Cd45, Ho11Cd45, Sm11Hg45

### HgNd2O4
Space group C2/m (No. 12), 28 atoms in the conventional cell
Cell: a = 13.773 Å, b = 3.769 Å, c = 10.188 Å, β = 121.32 °
Nd ×4 at 0.6193 0.0000 0.4578; neighbours 7 O at 2.31–2.51 Å
Nd ×4 at 0.3390 0.5000 0.2001; neighbours 7 O at 2.30–2.54 Å
Hg ×4 at 0.1150 0.0000 0.1625; neighbours 2 O at 1.98 Å
O ×4 at 0.2029 0.0000 0.0585; neighbours 1 Hg at 1.98 Å, 3 Nd at 2.39–2.52 Å
O ×4 at 0.5363 0.5000 0.2786; neighbours 1 Hg at 1.98 Å, 3 Nd at 2.40–2.45 Å
O ×4 at 0.4184 0.0000 0.3460; neighbours 4 Nd at 2.30–2.38 Å
O ×4 at 0.7308 0.5000 0.6128; neighbours 4 Nd at 2.43–2.54 Å
Volume 113.0 Å³ per formula unit, formation energy -463 kcal/mol

### PmNdHg2
Space group Fm-3m (No. 225), 16 atoms in the conventional cell
Cell: a = 7.494 Å
Pm ×4 at 0.0000 0.0000 0.5000; neighbours 8 Hg at 3.25 Å, 6 Nd at 3.75 Å
Nd ×4 at 0.5000 0.0000 0.5000; neighbours 8 Hg at 3.25 Å, 6 Pm at 3.75 Å
Hg ×8 at 0.7500 0.7500 0.7500; neighbours 4 Nd at 3.25 Å, 4 Pm at 3.25 Å
Volume 105.2 Å³ per formula unit, formation energy -59 kcal/mol
Same arrangement of atoms: CeCdHg2, PmSmHg2, CuV2Br, Be2IrCu

### NdSmHg2
Space group Fm-3m (No. 225), 16 atoms in the conventional cell
Cell: a = 7.489 Å
Nd ×4 at 0.0000 0.5000 0.5000; neighbours 8 Hg at 3.24 Å, 6 Sm at 3.74 Å
Sm ×4 at 0.0000 0.5000 0.0000; neighbours 8 Hg at 3.24 Å, 6 Nd at 3.74 Å
Hg ×8 at 0.7500 0.2500 0.2500; neighbours 4 Sm at 3.24 Å, 4 Nd at 3.24 Å
Volume 105.0 Å³ per formula unit, formation energy -60 kcal/mol
Same arrangement of atoms: CeHoIn2, YbPmAg2, YTmHg2, Be2NiCu

### Nd2HgSn
Space group Fm-3m (No. 225), 16 atoms in the conventional cell
Cell: a = 7.572 Å
Nd ×8 at 0.2500 0.7500 0.7500; neighbours 4 Sn at 3.28 Å, 4 Hg at 3.28 Å, 6 Nd at 3.79 Å
Sn ×4 at 0.5000 0.5000 0.0000; neighbours 8 Nd at 3.28 Å
Hg ×4 at 0.5000 0.5000 0.5000; neighbours 8 Nd at 3.28 Å
Volume 108.5 Å³ per formula unit, formation energy -69 kcal/mol
Same arrangement of atoms: Pm2ZnIn, Sm2CdAl, Y2AuHg, Er2AgZn

### Nd2ZnHg
Space group Fm-3m (No. 225), 16 atoms in the conventional cell
Cell: a = 7.418 Å
Nd ×8 at 0.7500 0.7500 0.7500; neighbours 4 Zn at 3.21 Å, 4 Hg at 3.21 Å, 6 Nd at 3.71 Å
Zn ×4 at 0.5000 0.0000 0.0000; neighbours 8 Nd at 3.21 Å
Hg ×4 at 0.0000 0.0000 0.0000; neighbours 8 Nd at 3.21 Å
Volume 102.0 Å³ per formula unit, formation energy -44 kcal/mol
Same arrangement of atoms: Er2PtCu, Eu2AgPb, Yb2CdIn, Tb2IrAu